## Crystal structures (calculated, ±0.03 eV per atom)

### MnTl2GeTe4
Space group I-42m (No. 121), 16 atoms in the conventional cell
Cell: a = 8.343 Å, c = 6.977 Å
Mn ×2 at 0.5000 0.5000 0.5000; neighbours 4 Te at 2.77 Å
Tl ×4 at 0.0000 0.5000 0.0000; neighbours 4 Te at 3.48 Å, 2 Tl at 3.49 Å
Ge ×2 at 0.5000 0.5000 0.0000; neighbours 4 Te at 2.60 Å
Te ×8 at 0.1730 0.1730 0.2685; neighbours 1 Ge at 2.60 Å, 1 Mn at 2.77 Å, 2 Tl at 3.48 Å
Volume 242.8 Å³ per formula unit, formation energy -2.46 eV per formula unit
Same arrangement of atoms: HgTl2SnTe4, CdTl2SnTe4

### MgCrF4
Space group C2/c (No. 15), 24 atoms in the conventional cell
Cell: a = 10.974 Å, b = 5.549 Å, c = 4.939 Å, β = 112.25 °
Mg ×4 at 0.0000 0.1796 0.2500; neighbours 6 F at 1.93–2.06 Å
Cr ×4 at 0.2500 0.2500 0.0000; neighbours 4 F at 1.99 Å
F ×8 at 0.3658 0.1258 0.8050; neighbours 1 Mg at 1.93 Å, 1 Cr at 1.99 Å
F ×8 at 0.1028 0.1038 0.6673; neighbours 2 Mg at 1.98–2.06 Å, 1 Cr at 1.99 Å
Volume 69.6 Å³ per formula unit, formation energy -19.53 eV per formula unit

### Li2Fe2Si4O11
Space group P-1 (No. 2), 38 atoms in the conventional cell
Cell: a = 7.015 Å, b = 7.725 Å, c = 9.623 Å, α = 98.51 °, β = 101.69 °, γ = 115.49 °
Li ×2 at 0.0898 0.4237 0.5553; neighbours 4 O at 1.85–2.03 Å
Li ×2 at 0.6015 0.4303 0.5643; neighbours 4 O at 1.89–2.29 Å
Fe ×2 at 0.2950 0.2904 0.7284; neighbours 6 O at 1.98–2.46 Å
Fe ×2 at 0.8569 0.3255 0.7691; neighbours 5 O at 1.98–2.47 Å
Si ×2 at 0.7724 0.6251 0.9491; neighbours 4 O at 1.61–1.63 Å
Si ×2 at 0.0750 0.7707 0.7657; neighbours 4 O at 1.60–1.63 Å
Si ×2 at 0.5082 0.7735 0.7764; neighbours 4 O at 1.60–1.64 Å
Si ×2 at 0.1767 0.0350 0.3869; neighbours 4 O at 1.58–1.66 Å
O ×2 at 0.1705 0.3778 0.8813; neighbours 1 Si at 1.61 Å, 2 Fe at 2.03–2.08 Å
O ×2 at 0.6275 0.7407 0.9256; neighbours 2 Si at 1.62 Å
O ×2 at 0.6486 0.4062 0.8314; neighbours 1 Si at 1.63 Å, 2 Fe at 1.98–2.18 Å
O ×2 at 0.0050 0.7531 0.9153; neighbours 2 Si at 1.62 Å
O ×2 at 0.3353 0.8455 0.8099; neighbours 2 Si at 1.60 Å
O ×2 at 0.6870 0.9621 0.7334; neighbours 2 Si at 1.64 Å, 1 Fe at 2.47 Å
O ×2 at 0.3316 0.1992 0.5369; neighbours 1 Si at 1.58 Å, 1 Li at 1.89 Å, 1 Fe at 1.98 Å
O ×2 at 0.4042 0.5728 0.6461; neighbours 1 Si at 1.61 Å, 3 Li at 1.92–2.29 Å, 1 Fe at 2.30 Å
O ×2 at 0.9319 0.1920 0.6056; neighbours 1 Si at 1.60 Å, 1 Li at 1.85 Å, 2 Fe at 2.03–2.30 Å
O ×2 at 0.0357 0.9397 0.6995; neighbours 2 Si at 1.63–1.66 Å, 1 Fe at 2.46 Å
O ×2 at 0.9333 0.5569 0.6450; neighbours 1 Si at 1.62 Å, 3 Li at 1.93–2.03 Å, 1 Fe at 2.23 Å
Volume 222.2 Å³ per formula unit, formation energy -50.46 eV per formula unit

---

## Crystal structures (±0.05 eV per atom)

### Tm2MnS4
Space group I-42d (No. 122), 28 atoms in the conventional cell
Cell: a = 8.942 Å, c = 8.006 Å
Tm ×8 at 0.7500 0.2232 0.8750; neighbours 6 S at 2.64–2.75 Å
Mn ×4 at 0.5000 0.0000 0.2500; neighbours 4 S at 2.48 Å
S ×16 at 0.7553 0.4494 0.1072; neighbours 1 Mn at 2.48 Å, 3 Tm at 2.64–2.75 Å
Volume 160.1 Å³ per formula unit, formation energy -13.92 eV per formula unit

### Ca3W2N4
Space group C2/c (No. 15), 36 atoms in the conventional cell
Cell: a = 11.002 Å, b = 8.522 Å, c = 5.556 Å, β = 90.23 °
Ca ×8 at 0.6135 0.3706 0.5268; neighbours 6 N at 2.51–2.91 Å
Ca ×4 at 0.5000 0.1040 0.2500; neighbours 6 N at 2.49–2.72 Å
W ×8 at 0.3020 0.8724 0.0979; neighbours 4 N at 1.95–2.10 Å, 1 W at 2.61 Å
N ×8 at 0.6188 0.3348 0.0066; neighbours 2 W at 2.05–2.10 Å, 5 Ca at 2.51–2.91 Å
N ×8 at 0.3416 0.9210 0.4312; neighbours 2 W at 1.95–2.04 Å, 4 Ca at 2.49–2.60 Å
Volume 130.2 Å³ per formula unit, formation energy -3.74 eV per formula unit

### Li3Sc2P3O12
Space group P2_1/c (No. 14), 80 atoms in the conventional cell
Cell: a = 8.835 Å, b = 8.755 Å, c = 15.049 Å, β = 125.76 °
Li ×4 at 0.1849 0.7970 0.7575; neighbours 4 O at 1.95–2.15 Å
Li ×4 at 0.8801 0.9153 0.8024; neighbours 5 O at 1.90–2.36 Å
Li ×4 at 0.4696 0.7698 0.6788; neighbours 4 O at 1.95–2.00 Å
Sc ×4 at 0.8610 0.9655 0.6072; neighbours 6 O at 1.98–2.18 Å
Sc ×4 at 0.6379 0.9528 0.8928; neighbours 6 O at 1.98–2.16 Å
P ×4 at 0.0479 0.7459 0.5104; neighbours 4 O at 1.51–1.54 Å
P ×4 at 0.7536 0.6152 0.6535; neighbours 4 O at 1.52–1.55 Å
P ×4 at 0.4486 0.5964 0.8474; neighbours 4 O at 1.50–1.54 Å
O ×4 at 0.8332 0.7769 0.6914; neighbours 1 P at 1.54 Å, 1 Li at 1.90 Å, 1 Sc at 2.18 Å
O ×4 at 0.4663 0.7555 0.8101; neighbours 1 P at 1.54 Å, 2 Li at 2.00–2.15 Å, 1 Sc at 2.15 Å
O ×4 at 0.0452 0.6254 0.9422; neighbours 1 P at 1.51 Å, 1 Sc at 1.98 Å
O ×4 at 0.2373 0.6652 0.5707; neighbours 1 P at 1.53 Å, 1 Li at 1.95 Å, 1 Sc at 2.07 Å
O ×4 at 0.0234 0.8034 0.5975; neighbours 1 P at 1.53 Å, 1 Li at 1.95 Å, 1 Sc at 2.08 Å
O ×4 at 0.8893 0.8642 0.9309; neighbours 1 P at 1.54 Å, 1 Li at 1.94 Å, 1 Sc at 2.09 Å
O ×4 at 0.6821 0.5948 0.5346; neighbours 1 P at 1.52 Å, 1 Sc at 1.98 Å
O ×4 at 0.6155 0.5608 0.9616; neighbours 1 P at 1.50 Å, 1 Sc at 2.00 Å
O ×4 at 0.0965 0.9915 0.7775; neighbours 1 P at 1.55 Å, 2 Li at 1.97–2.25 Å, 1 Sc at 2.17 Å
O ×4 at 0.5783 0.9714 0.7324; neighbours 1 P at 1.54 Å, 2 Li at 1.95–2.28 Å, 1 Sc at 2.16 Å
O ×4 at 0.2641 0.6027 0.8368; neighbours 1 P at 1.54 Å, 2 Li at 1.96–2.36 Å, 1 Sc at 2.11 Å
O ×4 at 0.5955 0.5936 0.6668; neighbours 1 P at 1.53 Å, 1 Li at 1.97 Å, 1 Sc at 2.10 Å
Volume 236.2 Å³ per formula unit, formation energy -60.96 eV per formula unit

### As2O3
Space group P2_1/c (No. 14), 20 atoms in the conventional cell
Cell: a = 7.994 Å, b = 4.545 Å, c = 10.799 Å, β = 124.73 °
As ×4 at 0.4444 0.2101 0.1270; neighbours 3 O at 1.78–1.81 Å
As ×4 at 0.0818 0.6621 0.1974; neighbours 3 O at 1.78–1.80 Å
O ×4 at 0.6660 0.1379 0.1310; neighbours 2 As at 1.78–1.80 Å
O ×4 at 0.5887 0.3621 0.3150; neighbours 2 As at 1.78–1.81 Å
O ×4 at 0.0371 0.4594 0.7123; neighbours 2 As at 1.78 Å
Volume 80.6 Å³ per formula unit, formation energy -6.85 eV per formula unit